Crystal structures (calculated, ±5 kJ/mol per atom)

Li2CoAlO4
Space group Pnma (No. 62), 32 atoms in the conventional cell
Cell: a = 10.866 Å, b = 6.148 Å, c = 5.099 Å
Li ×8 at 0.3313 0.4904 0.1967; neighbours 4 O at 1.92–2.11 Å
Al ×4 at 0.0802 0.7500 0.1818; neighbours 4 O at 1.75–1.77 Å
Co ×4 at 0.4175 0.7500 0.8186; neighbours 4 O at 1.84–1.89 Å
O ×8 at 0.1603 0.5145 0.2836; neighbours 1 Al at 1.77 Å, 1 Co at 1.84 Å, 2 Li at 1.92–2.11 Å
O ×4 at 0.0733 0.7500 0.8360; neighbours 1 Al at 1.76 Å, 1 Co at 1.87 Å, 2 Li at 1.94 Å
O ×4 at 0.4309 0.7500 0.1882; neighbours 1 Al at 1.75 Å, 1 Co at 1.89 Å, 2 Li at 1.93 Å
Volume 85.2 Å³ per formula unit, formation energy -1765 kJ/mol

LuSBr
Space group Pmmn (No. 59), 6 atoms in the conventional cell, origin choice 2
Cell: a = 3.935 Å, b = 5.258 Å, c = 7.995 Å
Lu ×2 at 0.2500 0.2500 0.6371; neighbours 4 S at 2.66–2.68 Å, 2 Br at 2.74 Å
S ×2 at 0.7500 0.2500 0.4099; neighbours 4 Lu at 2.66–2.68 Å
Br ×2 at 0.2500 0.7500 0.1241; neighbours 2 Lu at 2.74 Å
Volume 82.7 Å³ per formula unit, formation energy -653 kJ/mol

LaMoO2
Space group I-4m2 (No. 119), 32 atoms in the conventional cell
Cell: a = 6.205 Å, c = 12.295 Å
La ×8 at 0.0000 0.7484 0.3766; neighbours 6 O at 2.46–2.49 Å
Mo ×8 at 0.5000 0.2835 0.4139; neighbours 4 O at 2.16–2.18 Å, 3 Mo at 2.69–2.85 Å
O ×8 at 0.7058 0.0000 0.4243; neighbours 2 Mo at 2.18 Å, 3 La at 2.46 Å
O ×8 at 0.5000 0.7042 0.6774; neighbours 2 Mo at 2.16 Å, 3 La at 2.47–2.49 Å
Volume 59.2 Å³ per formula unit, formation energy -781 kJ/mol
Same arrangement of atoms: YWO2, EuWO2, CaMoO2, LaWO2

Tm2RuAl
Space group Fm-3m (No. 225), 16 atoms in the conventional cell
Cell: a = 6.858 Å
Tm ×8 at 0.7500 0.2500 0.2500; neighbours 4 Ru at 2.97 Å, 4 Al at 2.97 Å, 6 Tm at 3.43 Å
Al ×4 at 0.5000 0.0000 0.5000; neighbours 8 Tm at 2.97 Å
Ru ×4 at 0.0000 0.5000 0.0000; neighbours 8 Tm at 2.97 Å
Volume 80.6 Å³ per formula unit, formation energy -156 kJ/mol
Same arrangement of atoms: LiPm2Sn, Ca2AgGe, Ca2PdAg, Pm2CuSi

Er2HgIn
Space group Fm-3m (No. 225), 16 atoms in the conventional cell
Cell: a = 7.327 Å
Er ×8 at 0.7500 0.2500 0.7500; neighbours 4 Hg at 3.17 Å, 4 In at 3.17 Å, 6 Er at 3.66 Å
In ×4 at 0.0000 0.0000 0.0000; neighbours 8 Er at 3.17 Å
Hg ×4 at 0.0000 0.0000 0.5000; neighbours 8 Er at 3.17 Å
Volume 98.3 Å³ per formula unit, formation energy -232 kJ/mol
Same arrangement of atoms: Ac2ZnSi, Pr2ZnHg, Ca2PdAg

C4H12Si
Space group Pnma (No. 62), 68 atoms in the conventional cell
Cell: a = 12.827 Å, b = 8.027 Å, c = 6.157 Å
Si ×4 at 0.1552 0.2500 0.3580; neighbours 4 C at 1.87 Å
H ×8 at 0.0861 0.4425 0.0776; neighbours 1 C at 1.09 Å
H ×8 at 0.1243 0.5542 0.3120; neighbours 1 C at 1.09 Å
H ×8 at 0.0059 0.4422 0.3101; neighbours 1 C at 1.09 Å
H ×4 at 0.2974 0.2500 0.0842; neighbours 1 C at 1.09 Å
H ×8 at 0.3355 0.1407 0.3204; neighbours 1 C at 1.09 Å
H ×4 at 0.0745 0.2500 0.7253; neighbours 1 C at 1.09 Å
H ×8 at 0.1939 0.3599 0.7256; neighbours 1 C at 1.09 Å
C ×8 at 0.0868 0.4400 0.2549; neighbours 3 H at 1.09 Å, 1 Si at 1.87 Å
C ×4 at 0.2936 0.2500 0.2615; neighbours 3 H at 1.09 Å, 1 Si at 1.87 Å
C ×4 at 0.1541 0.2500 0.6619; neighbours 3 H at 1.09 Å, 1 Si at 1.87 Å
Volume 158.5 Å³ per formula unit, formation energy -381 kJ/mol

CeSe2
Space group P1 (No. 1), 36 atoms in the conventional cell
Cell: a = 9.600 Å, b = 10.803 Å, c = 11.880 Å, α = 114.14 °, β = 99.92 °, γ = 98.83 °
Ce ×1 at 0.3798 0.1394 0.0170; neighbours 7 Se at 2.84–3.31 Å
Ce ×1 at 0.1081 0.6247 0.5178; neighbours 7 Se at 2.87–3.05 Å
Ce ×1 at 0.8924 0.7109 0.8457; neighbours 8 Se at 2.88–3.75 Å
Ce ×1 at 0.7744 0.0067 0.1848; neighbours 8 Se at 2.90–3.47 Å
Ce ×1 at 0.7744 0.1657 0.8106; neighbours 7 Se at 2.85–3.42 Å
Ce ×1 at 0.3820 0.3612 0.5164; neighbours 8 Se at 2.87–3.60 Å
Ce ×1 at 0.4740 0.7879 0.7810; neighbours 7 Se at 2.80–3.44 Å
Ce ×1 at 0.9184 0.3313 0.5932; neighbours 8 Se at 2.84–3.93 Å
Ce ×1 at 0.1498 0.3883 0.1863; neighbours 7 Se at 2.88–3.28 Å
Ce ×1 at 0.1477 0.0525 0.6792; neighbours 6 Se at 2.85–3.01 Å
Ce ×1 at 0.3711 0.9405 0.2813; neighbours 7 Se at 2.90–3.26 Å
Ce ×1 at 0.6538 0.5727 0.3150; neighbours 7 Se at 2.82–3.45 Å
Se ×1 at 0.6432 0.8471 0.3199; neighbours 3 Ce at 2.96–3.07 Å
Se ×1 at 0.4604 0.8931 0.0487; neighbours 4 Ce at 2.90–3.03 Å
Se ×1 at 0.8202 0.5772 0.5532; neighbours 4 Ce at 2.87–3.13 Å
Se ×1 at 0.0340 0.8927 0.1334; neighbours 1 Se at 2.40 Å, 3 Ce at 2.99–3.26 Å
Se ×1 at 0.2329 0.3322 0.7027; neighbours 1 Se at 2.41 Å, 3 Ce at 2.89–3.07 Å
Se ×1 at 0.2039 0.5636 0.7445; neighbours 1 Se at 2.41 Å, 5 Ce at 3.05–3.75 Å
Se ×1 at 0.8564 0.0409 0.5662; neighbours 3 Ce at 2.85–2.97 Å
Se ×1 at 0.7676 0.9574 0.9116; neighbours 4 Ce at 2.88–3.05 Å
Se ×1 at 0.1646 0.8424 0.7832; neighbours 5 Ce at 2.95–3.31 Å
Se ×1 at 0.3973 0.5980 0.4548; neighbours 5 Ce at 2.92–3.44 Å
Se ×1 at 0.0863 0.1756 0.9221; neighbours 4 Ce at 2.85–3.03 Å
Se ×1 at 0.4056 0.4475 0.1037; neighbours 3 Ce at 2.82–3.01 Å
Se ×1 at 0.5190 0.1392 0.5566; neighbours 1 Se at 2.42 Å, 4 Ce at 3.01–3.93 Å
Se ×1 at 0.4605 0.0679 0.7715; neighbours 4 Ce at 2.92–3.09 Å
Se ×1 at 0.0405 0.3147 0.3805; neighbours 5 Ce at 2.92–3.47 Å
Se ×1 at 0.8057 0.3769 0.0871; neighbours 2 Se at 2.38–2.87 Å, 3 Ce at 3.07–3.40 Å
Se ×1 at 0.0019 0.6360 0.2775; neighbours 2 Se at 2.45–2.87 Å, 3 Ce at 2.92–3.45 Å
Se ×1 at 0.6815 0.2711 0.1950; neighbours 1 Se at 2.38 Å, 3 Ce at 3.01–3.08 Å
Se ×1 at 0.1873 0.8490 0.4338; neighbours 1 Se at 2.45 Å, 3 Ce at 2.98–3.07 Å
Se ×1 at 0.2797 0.1699 0.2363; neighbours 4 Ce at 2.84–3.04 Å
Se ×1 at 0.6197 0.2076 0.4115; neighbours 1 Se at 2.42 Å, 4 Ce at 3.00–3.43 Å
Se ×1 at 0.9113 0.4396 0.8530; neighbours 3 Ce at 2.84–3.00 Å
Se ×1 at 0.8081 0.7223 0.0707; neighbours 1 Se at 2.40 Å, 2 Ce at 2.88–2.90 Å
Se ×1 at 0.5868 0.5563 0.7542; neighbours 3 Ce at 2.80–2.91 Å
Volume 89.4 Å³ per formula unit, formation energy -483 kJ/mol

Ce2Pt7Si4
Space group Pnma (No. 62), 52 atoms in the conventional cell
Cell: a = 19.643 Å, b = 4.000 Å, c = 11.163 Å
Ce ×4 at 0.2172 0.7500 0.9780; neighbours 12 Pt at 3.08–4.05 Å, 6 Si at 3.16–3.87 Å, 3 Ce at 4.00–4.47 Å
Ce ×4 at 0.9721 0.2500 0.2436; neighbours 6 Si at 3.07–3.12 Å, 11 Pt at 3.13–3.58 Å, 3 Ce at 4.00–4.47 Å
Si ×4 at 0.7448 0.7500 0.8012; neighbours 6 Pt at 2.32–2.80 Å, 3 Ce at 3.16–3.26 Å
Si ×4 at 0.0860 0.2500 0.5746; neighbours 7 Pt at 2.33–2.73 Å, 2 Ce at 3.07 Å
Si ×4 at 0.4058 0.2500 0.7488; neighbours 7 Pt at 2.41–2.56 Å, 3 Ce at 3.12–3.87 Å
Si ×4 at 0.9134 0.7500 0.0623; neighbours 5 Pt at 2.36–2.53 Å, 4 Ce at 3.07–3.28 Å
Pt ×4 at 0.3494 0.7500 0.2562; neighbours 4 Si at 2.38–2.80 Å, 3 Pt at 2.71–3.01 Å, 5 Ce at 3.13–4.05 Å
Pt ×4 at 0.3645 0.7500 0.6307; neighbours 4 Si at 2.36–2.53 Å, 5 Pt at 2.78–3.16 Å, 3 Ce at 3.08–3.45 Å
Pt ×4 at 0.8411 0.2500 0.4442; neighbours 3 Si at 2.32–2.47 Å, 6 Pt at 2.80–3.04 Å, 3 Ce at 3.27–3.41 Å
Pt ×4 at 0.2863 0.2500 0.8013; neighbours 3 Si at 2.42–2.44 Å, 6 Pt at 2.71–3.16 Å, 3 Ce at 3.12–3.61 Å
Pt ×4 at 0.8720 0.7500 0.6210; neighbours 3 Si at 2.33–2.56 Å, 7 Pt at 2.75–2.87 Å, 2 Ce at 3.24–3.42 Å
Pt ×4 at 0.0335 0.7500 0.4363; neighbours 4 Si at 2.35–2.73 Å, 5 Pt at 2.78–2.80 Å, 3 Ce at 3.17–3.58 Å
Pt ×4 at 0.4581 0.2500 0.5495; neighbours 4 Si at 2.45–2.53 Å, 4 Pt at 2.82–2.87 Å, 4 Ce at 3.25–3.54 Å
Volume 219.3 Å³ per formula unit, formation energy -1281 kJ/mol